Relaxed crystal structures (calculated, ±5 kJ/mol per atom)

### MgTm2S4
Space group Pnma (No. 62), 28 atoms in the conventional cell
Cell: a = 12.457 Å, b = 3.784 Å, c = 13.078 Å
Tm ×4 at 0.1174 0.7500 0.5768; neighbours 6 S at 2.65–2.77 Å
Tm ×4 at 0.1381 0.7500 0.2052; neighbours 6 S at 2.61–2.77 Å
Mg ×4 at 0.1140 0.2500 0.9485; neighbours 5 S at 2.55–2.61 Å
S ×4 at 0.0107 0.2500 0.1167; neighbours 3 Mg at 2.55–2.59 Å, 2 Tm at 2.73 Å
S ×4 at 0.0274 0.7500 0.3834; neighbours 4 Tm at 2.66–2.77 Å
S ×4 at 0.2255 0.7500 0.7516; neighbours 3 Tm at 2.61–2.65 Å
S ×4 at 0.2603 0.2500 0.5165; neighbours 2 Mg at 2.61 Å, 3 Tm at 2.71–2.77 Å
Volume 154.1 Å³ per formula unit, formation energy -1435 kJ/mol

### Sm5Si3C
Space group C2/m (No. 12), 36 atoms in the conventional cell
Cell: a = 8.620 Å, b = 14.736 Å, c = 6.448 Å, β = 90.40 °
Sm ×4 at 0.5000 0.1399 0.0000; neighbours 6 Si at 2.96–3.09 Å, 9 Sm at 3.30–4.12 Å
Sm ×4 at 0.5000 0.8107 0.5000; neighbours 6 Si at 3.07–3.25 Å, 10 Sm at 3.30–4.67 Å
Sm ×4 at 0.7794 0.0000 0.2629; neighbours 2 C at 2.43–2.56 Å, 4 Si at 3.11–3.16 Å, 11 Sm at 3.32–4.86 Å
Sm ×8 at 0.1135 0.1117 0.2391; neighbours 2 C at 2.45–2.55 Å, 4 Si at 3.05–3.22 Å, 11 Sm at 3.29–4.91 Å
Si ×4 at 0.4222 0.0000 0.3299; neighbours 1 Si at 2.56 Å, 8 Sm at 3.04–3.18 Å
Si ×8 at 0.2909 0.2888 0.1859; neighbours 8 Sm at 2.96–3.25 Å
C ×2 at 0.0000 0.0000 0.0000; neighbours 6 Sm at 2.45–2.56 Å
C ×2 at 0.0000 0.0000 0.5000; neighbours 6 Sm at 2.43–2.55 Å
Volume 204.7 Å³ per formula unit, formation energy -572 kJ/mol

### K4Ag2MgNb2S8
Space group C2 (No. 5), 34 atoms in the conventional cell
Cell: a = 5.809 Å, b = 13.069 Å, c = 12.458 Å, β = 100.66 °
K ×4 at 0.4759 0.8595 0.1913; neighbours 5 S at 3.02–3.67 Å
K ×4 at 0.1517 0.6312 0.3401; neighbours 6 S at 3.30–3.54 Å
Mg ×2 at 0.0000 0.9010 0.0000; neighbours 4 S at 2.51 Å
Nb ×2 at 0.5000 0.8573 0.5000; neighbours 4 S at 2.29 Å
Nb ×2 at 0.0000 0.6235 0.0000; neighbours 4 S at 2.37–2.42 Å
Ag ×2 at 0.0000 0.8722 0.5000; neighbours 4 S at 2.52–2.55 Å
Ag ×2 at 0.5000 0.6710 0.0000; neighbours 4 S at 2.64–2.69 Å
S ×4 at 0.1192 0.7577 0.8878; neighbours 1 Nb at 2.42 Å, 1 Mg at 2.51 Å, 1 Ag at 2.64 Å, 3 K at 3.02–3.67 Å
S ×4 at 0.3026 0.5260 0.1068; neighbours 1 Nb at 2.37 Å, 1 Mg at 2.51 Å, 1 Ag at 2.69 Å, 2 K at 3.19–3.47 Å
S ×4 at 0.3099 0.7491 0.5987; neighbours 1 Nb at 2.29 Å, 1 Ag at 2.55 Å, 4 K at 3.04–3.54 Å
S ×4 at 0.7484 0.9609 0.6163; neighbours 1 Nb at 2.29 Å, 1 Ag at 2.52 Å, 2 K at 3.22–3.33 Å
Volume 464.7 Å³ per formula unit, formation energy -1581 kJ/mol

### WN2Te2O8
Space group P2_1 (No. 4), 26 atoms in the conventional cell
Cell: a = 6.979 Å, b = 7.001 Å, c = 9.317 Å, β = 98.27 °
Te ×2 at 0.9537 0.6584 0.5136; neighbours 3 O at 1.90–1.94 Å
Te ×2 at 0.9145 0.0063 0.1553; neighbours 4 O at 1.88–2.15 Å
W ×2 at 0.1154 0.9457 0.7949; neighbours 6 O at 1.70–2.26 Å
N ×2 at 0.4734 0.5365 0.4785
N ×2 at 0.4625 0.9174 0.1337; neighbours 1 O at 1.15 Å
O ×2 at 0.2581 0.7151 0.8787; neighbours 1 Te at 1.89 Å, 1 W at 2.00 Å
O ×2 at 0.3200 0.0795 0.7977; neighbours 1 W at 1.70 Å
O ×2 at 0.0143 0.0361 0.9484; neighbours 1 W at 1.80 Å, 1 Te at 2.15 Å
O ×2 at 0.1481 0.8345 0.5909; neighbours 1 Te at 1.90 Å, 1 W at 2.10 Å
O ×2 at 0.9067 0.6965 0.7734; neighbours 1 Te at 1.88 Å, 1 W at 2.26 Å
O ×2 at 0.9364 0.0999 0.6603; neighbours 1 Te at 1.93 Å, 1 W at 1.96 Å
O ×2 at 0.8957 0.9656 0.3717; neighbours 2 Te at 1.94–2.06 Å
O ×2 at 0.3607 0.8760 0.2149; neighbours 1 N at 1.15 Å
Volume 225.3 Å³ per formula unit, formation energy -821 kJ/mol

Relaxed crystal structures (±1.2 kcal/mol per atom)

### K6In3H12N16O54
Space group Cc (No. 9), 364 atoms in the conventional cell
Cell: a = 16.303 Å, b = 23.157 Å, c = 14.033 Å, β = 124.97 °
K: neighbours 12 O at 2.79–3.19 Å
In: neighbours 6 O at 2.09–2.19 Å
H: neighbours 1 O at 0.97–0.99 Å
N: neighbours 3 O at 1.21–1.30 Å
O: neighbours 0 to 1 N at 1.21–1.30 Å, 0 to 2 K at 2.79–3.19 Å, 0 to 1 In at 2.09–2.19 Å, 0 to 2 H at 0.97–0.99 Å
Volume 1085.3 Å³ per formula unit, formation energy -1701 kcal/mol

### Na6Ca4Y4SiS11O48
Space group P1 (No. 1), 222 atoms in the conventional cell
Cell: a = 9.089 Å, b = 15.724 Å, c = 23.092 Å, α = 89.92 °, β = 89.99 °, γ = 89.76 °
Na: neighbours 4 to 8 O at 2.29–2.96 Å
Ca: neighbours 6 to 7 O at 2.20–3.12 Å
Y: neighbours 6 O at 2.04–2.40 Å
Si: neighbours 4 O at 1.60–1.64 Å
S: neighbours 4 O at 1.44–1.50 Å
O: neighbours 0 to 1 S at 1.44–1.50 Å, 0 to 1 Y at 2.04–2.40 Å, 0 to 2 Ca at 2.20–3.12 Å, 0 to 1 Si at 1.60–1.64 Å, 0 to 3 Na at 2.29–2.96 Å
Volume 1100.0 Å³ per formula unit, formation energy -4143 kcal/mol

### Na6MgSn7P12O48
Space group P1 (No. 1), 222 atoms in the conventional cell
Cell: a = 8.621 Å, b = 14.912 Å, c = 22.202 Å, α = 90.14 °, β = 90.00 °, γ = 90.04 °
Na: neighbours 5 to 7 O at 2.23–2.95 Å
Mg: neighbours 6 O at 1.96–2.22 Å
Sn: neighbours 6 O at 1.97–2.05 Å
P: neighbours 4 O at 1.49–1.56 Å
O: neighbours 1 P at 1.49–1.56 Å, 0 to 1 Sn at 1.97–2.05 Å, 0 to 3 Na at 2.23–2.95 Å, 0 to 1 Mg at 1.96–2.22 Å
Volume 951.5 Å³ per formula unit, formation energy -4164 kcal/mol

### MgCo2Ni4O8
Space group Imm2 (No. 44), 30 atoms in the conventional cell
Cell: a = 5.836 Å, b = 5.964 Å, c = 8.834 Å
Mg ×2 at 0.5000 0.0000 0.9078; neighbours 4 O at 1.88–1.97 Å
Co ×2 at 0.5000 0.5000 0.8477; neighbours 4 O at 1.90–1.92 Å
Co ×2 at 0.5000 0.0000 0.1909; neighbours 4 O at 1.81–1.99 Å
Ni ×4 at 0.7257 0.5000 0.1972; neighbours 5 O at 1.95–2.11 Å
Ni ×4 at 0.0000 0.2391 0.0017; neighbours 6 O at 2.05–2.13 Å
O ×4 at 0.0000 0.2802 0.2417; neighbours 1 Co at 1.92 Å, 1 Mg at 1.97 Å, 3 Ni at 2.11–2.13 Å
O ×4 at 0.7590 0.5000 0.9776; neighbours 1 Co at 1.90 Å, 3 Ni at 1.95–2.11 Å
O ×4 at 0.7531 0.0000 0.0393; neighbours 1 Mg at 1.88 Å, 1 Co at 1.99 Å, 2 Ni at 2.05 Å
O ×4 at 0.0000 0.7808 0.7672; neighbours 1 Co at 1.81 Å, 3 Ni at 1.96–2.07 Å
Volume 153.7 Å³ per formula unit, formation energy -430 kcal/mol

### Hf2Cu
Space group I4/mmm (No. 139), 6 atoms in the conventional cell
Cell: a = 3.168 Å, c = 11.096 Å
Hf ×4 at 0.5000 0.5000 0.8438; neighbours 5 Cu at 2.83–3.81 Å, 9 Hf at 3.06–3.47 Å
Cu ×2 at 0.5000 0.5000 0.5000; neighbours 10 Hf at 2.83–3.81 Å, 4 Cu at 3.17 Å
Volume 55.7 Å³ per formula unit, formation energy -10 kcal/mol
Same arrangement of atoms: Hf2Ag

### RbBaMg6
Space group Pm (No. 6), 8 atoms in the conventional cell
Cell: a = 6.854 Å, b = 5.087 Å, c = 8.500 Å, β = 113.59 °
Rb ×1 at 0.0382 0.0000 0.8255; neighbours 11 Mg at 3.84–4.51 Å, 4 Ba at 4.43–4.45 Å, 2 Rb at 5.09 Å
Ba ×1 at 0.4592 0.5000 0.6693; neighbours 10 Mg at 3.78–4.06 Å, 4 Rb at 4.43–4.45 Å, 2 Ba at 5.09 Å
Mg ×1 at 0.0814 0.0000 0.3692; neighbours 6 Mg at 3.09–3.20 Å, 2 Ba at 3.79 Å, 2 Rb at 4.01–4.51 Å
Mg ×1 at 0.6518 0.0000 0.0546; neighbours 6 Mg at 3.08–3.19 Å, 2 Rb at 3.86 Å, 2 Ba at 3.93 Å
Mg ×1 at 0.5420 0.0000 0.3721; neighbours 6 Mg at 3.08–3.19 Å, 2 Ba at 3.78 Å, 1 Rb at 3.99 Å
Mg ×1 at 0.4251 0.5000 0.1349; neighbours 6 Mg at 3.02–3.21 Å, 2 Rb at 3.85 Å, 1 Ba at 4.06 Å
Mg ×1 at 0.8468 0.5000 0.4427; neighbours 6 Mg at 3.02–3.20 Å, 2 Ba at 3.85 Å, 2 Rb at 3.92 Å
Mg ×1 at 0.9554 0.5000 0.1318; neighbours 6 Mg at 3.02–3.21 Å, 2 Rb at 3.84 Å, 1 Ba at 4.04 Å
Volume 271.6 Å³ per formula unit, formation energy 19 kcal/mol